Relaxed crystal structure (calculated, from a machine-learned potential, ±0.7 kcal/mol per atom)

W2O3
Space group Cmc2_1 (No. 36), 40 atoms in the conventional cell
Cell: a = 2.804 Å, b = 11.226 Å, c = 14.467 Å
W ×4 at 0.5000 0.3182 0.0530; neighbours 5 O at 2.05–2.12 Å, 5 W at 2.74–2.81 Å
W ×4 at 0.0000 0.1654 0.9414; neighbours 3 O at 2.03–2.10 Å, 5 W at 2.59–2.80 Å
W ×4 at 0.0000 0.4165 0.6195; neighbours 6 O at 1.87–2.26 Å, 3 W at 2.80 Å
W ×4 at 0.5000 0.1203 0.3749; neighbours 6 O at 1.87–2.23 Å, 3 W at 2.59–2.80 Å
O ×4 at 0.5000 0.0593 0.5113; neighbours 4 W at 2.05–2.24 Å
O ×4 at 0.0000 0.0079 0.8721; neighbours 3 W at 2.01–2.03 Å
O ×4 at 0.5000 0.4606 0.1490; neighbours 3 W at 2.01–2.12 Å
O ×4 at 0.5000 0.2303 0.8462; neighbours 4 W at 2.10–2.23 Å
O ×4 at 0.0000 0.2397 0.1371; neighbours 4 W at 2.05–2.26 Å
O ×4 at 0.0000 0.3807 0.7455; neighbours 2 W at 1.87 Å
Volume 56.9 Å³ per formula unit, formation energy -164 kcal/mol

* * *

Relaxed crystal structures (±0.03 eV/atom)

### W3O8
Space group Pbam (No. 55), 44 atoms in the conventional cell
Cell: a = 10.369 Å, b = 13.985 Å, c = 3.775 Å
W ×4 at 0.0333 0.6138 0.0000; neighbours 6 O at 1.80–2.07 Å
W ×4 at 0.2179 0.9129 0.0000; neighbours 6 O at 1.84–2.13 Å
W ×4 at 0.3797 0.6658 0.0000; neighbours 6 O at 1.89–2.05 Å
O ×4 at 0.0618 0.8478 0.0000; neighbours 2 W at 1.86–1.90 Å
O ×4 at 0.1120 0.4877 0.0000; neighbours 3 W at 1.94–2.07 Å
O ×4 at 0.1882 0.6716 0.0000; neighbours 2 W at 1.80–1.99 Å
O ×4 at 0.3710 0.8119 0.0000; neighbours 3 W at 1.98–2.13 Å
O ×4 at 0.3611 0.5309 0.0000; neighbours 2 W at 1.84–1.90 Å
O ×4 at 0.0261 0.6156 0.5000; neighbours 2 W at 1.89 Å
O ×4 at 0.2270 0.9074 0.5000; neighbours 2 W at 1.89 Å
O ×4 at 0.3782 0.6696 0.5000; neighbours 2 W at 1.89 Å
Volume 136.9 Å³ per formula unit, formation energy -2.143 eV/atom

---

### WO2
Space group P6_3/mmc (No. 194), 6 atoms in the conventional cell
Cell: a = 2.809 Å, c = 9.954 Å
W ×2 at 0.0000 0.0000 0.2500; neighbours 6 O at 2.03 Å, 6 W at 2.81 Å
O ×4 at 0.6667 0.3333 0.8731; neighbours 3 W at 2.03 Å
Volume 34.0 Å³ per formula unit, formation energy -1.973 eV/atom

---

### W2O5
Space group Cmmm (No. 65), 14 atoms in the conventional cell
Cell: a = 3.767 Å, b = 12.873 Å, c = 3.780 Å
W ×4 at 0.0000 0.8552 0.5000; neighbours 6 O at 1.86–2.13 Å
O ×4 at 0.5000 0.8105 0.5000; neighbours 3 W at 1.97–2.13 Å
O ×4 at 0.5000 0.6462 0.0000; neighbours 2 W at 1.89 Å
O ×2 at 0.0000 0.0000 0.5000; neighbours 2 W at 1.86 Å
Volume 91.6 Å³ per formula unit, formation energy -2.055 eV/atom

---

### W3O8
Space group Cm (No. 8), 22 atoms in the conventional cell
Cell: a = 9.765 Å, b = 5.928 Å, c = 5.052 Å, β = 107.49 °
W ×2 at 0.0365 0.0000 0.5391; neighbours 6 O at 1.78–2.12 Å
W ×4 at 0.4794 0.7862 0.0051; neighbours 6 O at 1.78–2.21 Å, 1 W at 2.54 Å
O ×2 at 0.6234 0.0000 0.1887; neighbours 2 W at 1.91 Å
O ×2 at 0.3635 0.0000 0.7456; neighbours 2 W at 1.93 Å
O ×2 at 0.1074 0.0000 0.2336; neighbours 3 W at 1.87–2.21 Å
O ×2 at 0.8952 0.0000 0.7503; neighbours 3 W at 1.98–2.14 Å
O ×4 at 0.3947 0.2731 0.2631; neighbours 2 W at 1.78–2.12 Å
O ×4 at 0.6128 0.2650 0.7532; neighbours 2 W at 1.78–2.10 Å
Volume 139.5 Å³ per formula unit, formation energy -1.920 eV/atom

---

### WO2
Space group P1 (No. 1), 102 atoms in the conventional cell
Cell: a = 10.782 Å, b = 10.957 Å, c = 11.104 Å, α = 93.55 °, β = 95.23 °, γ = 90.06 °
W: neighbours 4 to 7 O at 1.69–2.81 Å, 0 to 3 W at 2.36–2.85 Å
O: neighbours 1 to 4 W at 1.69–2.81 Å
Volume 38.3 Å³ per formula unit, formation energy -1.645 eV/atom

---

### WO3
Space group P-42_1m (No. 113), 16 atoms in the conventional cell
Cell: a = 7.560 Å, c = 3.881 Å
W ×4 at 0.7273 0.2273 0.0612; neighbours 6 O at 1.76–2.14 Å
O ×4 at 0.7435 0.2435 0.5116; neighbours 2 W at 1.76–2.14 Å
O ×8 at 0.2513 0.0068 0.0060; neighbours 2 W at 1.79–2.04 Å
Volume 55.4 Å³ per formula unit, formation energy -2.200 eV/atom